# Relaxed crystal structure (calculated, ±3 kJ/mol per atom)

InSeClO3
Space group Pbca (No. 61), 48 atoms in the conventional cell
Cell: a = 7.020 Å, b = 16.158 Å, c = 7.023 Å
In ×8 at 0.0379 0.8462 0.7505; neighbours 4 O at 2.11–2.17 Å, 2 Cl at 2.52 Å
Se ×8 at 0.2860 0.8397 0.3154; neighbours 3 O at 1.68–1.76 Å
Cl ×8 at 0.2873 0.9552 0.8099; neighbours 2 In at 2.52 Å
O ×8 at 0.4798 0.8471 0.4545; neighbours 1 Se at 1.68 Å, 1 In at 2.11 Å
O ×8 at 0.0920 0.8445 0.4549; neighbours 1 Se at 1.68 Å, 1 In at 2.11 Å
O ×8 at 0.2880 0.7316 0.2839; neighbours 1 Se at 1.76 Å, 2 In at 2.17 Å
Volume 99.6 Å³ per formula unit, formation energy -772 kJ/mol